Relaxed crystal structure (calculated, ±0.03 eV/atom)

K3NbF6
Space group P-1 (No. 2), 10 atoms in the conventional cell
Cell: a = 6.191 Å, b = 6.219 Å, c = 6.286 Å, α = 118.73 °, β = 90.06 °, γ = 119.49 °
K ×2 at 0.7346 0.4915 0.2243; neighbours 6 F at 2.63–3.03 Å
K ×1 at 0.5000 0.0000 0.5000; neighbours 6 F at 2.51–2.61 Å
Nb ×1 at 0.0000 0.0000 0.0000; neighbours 6 F at 2.06–2.13 Å
F ×2 at 0.7063 0.0075 0.8577; neighbours 1 Nb at 2.06 Å, 3 K at 2.55–2.73 Å
F ×2 at 0.1004 0.9115 0.6700; neighbours 1 Nb at 2.06 Å, 3 K at 2.61–3.03 Å
F ×2 at 0.2899 0.4583 0.1687; neighbours 1 Nb at 2.13 Å, 3 K at 2.51–2.67 Å
Volume 175.5 Å³ per formula unit, formation energy -2.986 eV/atom

LiMn2F7
Space group P2/c (No. 13), 20 atoms in the conventional cell
Cell: a = 5.256 Å, b = 5.370 Å, c = 9.513 Å, β = 100.13 °
Li ×2 at 0.5000 0.0472 0.7500; neighbours 4 F at 1.81–2.07 Å
Mn ×4 at 0.0724 0.7479 0.9343; neighbours 6 F at 1.78–2.17 Å
F ×2 at 0.0000 0.6010 0.7500; neighbours 2 Mn at 1.90 Å
F ×4 at 0.1516 0.0873 0.6123; neighbours 2 Mn at 1.89–2.17 Å, 1 Li at 2.07 Å
F ×4 at 0.2156 0.5967 0.5174; neighbours 2 Mn at 1.85–2.10 Å
F ×4 at 0.3473 0.8866 0.8803; neighbours 1 Mn at 1.78 Å, 1 Li at 1.81 Å
Volume 132.2 Å³ per formula unit, formation energy -2.751 eV/atom